Crystal structures (calculated, from a machine-learned potential, ±1.2 kcal/mol per atom)

KSrLaSeO6
Space group F-43m (No. 216), 40 atoms in the conventional cell
Cell: a = 8.214 Å
K ×4 at 0.2500 0.7500 0.7500; neighbours 12 O at 2.92 Å
Sr ×4 at 0.2500 0.7500 0.2500; neighbours 12 O at 2.92 Å
La ×4 at 0.0000 0.5000 0.0000; neighbours 6 O at 2.32 Å
Se ×4 at 0.5000 0.5000 0.0000; neighbours 6 O at 1.79 Å
O ×24 at 0.2820 0.5000 0.0000; neighbours 1 Se at 1.79 Å, 1 La at 2.32 Å, 2 Sr at 2.92 Å, 2 K at 2.92 Å
Volume 138.5 Å³ per formula unit, formation energy -523 kcal/mol

Bi2WTe2O10
Space group C2/c (No. 15), 60 atoms in the conventional cell
Cell: a = 12.451 Å, b = 5.636 Å, c = 12.243 Å, β = 91.53 °
Bi ×8 at 0.4098 0.7392 0.4554; neighbours 7 O at 2.21–2.83 Å
Te ×8 at 0.1908 0.2691 0.3598; neighbours 3 O at 1.88–1.90 Å
W ×4 at 0.5000 0.6780 0.7500; neighbours 6 O at 1.76–2.18 Å
O ×8 at 0.4262 0.8962 0.0629; neighbours 1 Te at 1.90 Å, 2 Bi at 2.24–2.45 Å
O ×8 at 0.4996 0.4083 0.0985; neighbours 1 W at 1.92 Å, 2 Bi at 2.21–2.29 Å
O ×8 at 0.1140 0.1161 0.2460; neighbours 1 Te at 1.88 Å, 1 W at 2.18 Å, 1 Bi at 2.57 Å
O ×8 at 0.2172 0.0054 0.4517; neighbours 1 Te at 1.89 Å, 2 Bi at 2.41–2.83 Å
O ×8 at 0.1105 0.3721 0.7449; neighbours 1 W at 1.76 Å
Volume 214.7 Å³ per formula unit, formation energy -521 kcal/mol

Mg14NiZn
Space group P-6m2 (No. 187), 16 atoms in the conventional cell
Cell: a = 6.212 Å, c = 9.895 Å
Mg ×3 at 0.0014 0.5007 0.0000; neighbours 10 Mg at 3.04–3.14 Å, 2 Zn at 3.11 Å
Mg ×3 at 0.9964 0.4982 0.5000; neighbours 10 Mg at 3.02–3.14 Å, 2 Ni at 3.11 Å
Mg ×6 at 0.1602 0.8398 0.2579; neighbours 1 Ni at 2.95 Å, 10 Mg at 2.99–3.23 Å, 1 Zn at 3.08 Å
Mg ×2 at 0.6667 0.3333 0.2479; neighbours 12 Mg at 3.04–3.11 Å
Zn ×1 at 0.0000 0.0000 0.0000; neighbours 12 Mg at 3.08–3.11 Å
Ni ×1 at 0.0000 0.0000 0.5000; neighbours 12 Mg at 2.95–3.11 Å
Volume 330.7 Å³ per formula unit, formation energy 8 kcal/mol